Isostructural MgL2Se4, L = Sc, Y and La, Fd-3m (No. 227) (calculated, ±0.7 kcal/mol per atom)

| compound | a (Å) | volume per formula unit (Å³) | L–Se distance (Å) | formation energy from the elements (kcal/mol) |
| --- | --- | --- | --- | --- |
| MgSc2Se4 | 11.098 | 170.9 | 2.69 | -298 |
| MgY2Se4 | 11.548 | 192.5 | 2.84 | -323 |
| MgLa2Se4 | 12.030 | 217.6 | 2.99 | -315 |